Relaxed crystal structure (computed, ±0.03 eV per atom)

CuN2Br4O2
Space group P-1 (No. 2), 9 atoms in the conventional cell
Cell: a = 5.649 Å, b = 7.019 Å, c = 7.021 Å, α = 119.25 °, β = 113.06 °, γ = 90.04 °
Cu ×1 at 0.0000 0.0000 0.0000; neighbours 4 Br at 2.35 Å
Br ×2 at 0.9061 0.1704 0.3387; neighbours 1 Cu at 2.36 Å, 2 Br at 2.78–2.87 Å
Br ×2 at 0.5839 0.8266 0.6552; neighbours 1 Cu at 2.35 Å, 2 Br at 2.78–2.87 Å
N ×2 at 0.4889 0.4119 0.9759; neighbours 1 N at 1.10 Å
O ×2 at 0.9648 0.5302 0.9278; neighbours 1 O at 1.21 Å
Volume 217.0 Å³ per formula unit, formation energy -0.26 eV per formula unit